Lowest-energy products of mixtures of solids, 0 K (computed, machine-learned potential)

BeI2 + Bi: no products of lower energy found

GaI3 + TaI5: no products of lower energy found

PrN + Mg3N2: no products of lower energy found

---

HgI2 + Sr -> Hg + SrI2
Formation energies (kcal/mol): HgI2 -25; Sr 0; Hg 0; SrI2 -136.
ΔE = 1×(0) + 1×(-136) − 1×(-25) − 1×(0) = -111 ± 1.8 kcal/mol

PrI3 + 3 K -> Pr + 3 KI
Formation energies (kcal/mol): PrI3 -142.24; K 0.00; Pr 0.00; KI -78.57.
ΔE = 1×(0.00) + 3×(-78.57) − 1×(-142.24) − 3×(0.00) ≈ -93 ± 3 kcal/mol

Gd2Te3 + Cd: no products of lower energy found

CuTe + PdTe2: no products of lower energy found

---

SnSe2 + PuSe2: no products of lower energy found
RhBr3 + TmBr3: no products of lower energy found
Ho2O3 + Co: no products of lower energy found
3 ReCl4 + 4 Tb ⟶ 3 Re + 4 TbCl3   -723 ± 9 kcal/mol
3 Nb2O5 + 5 Cs ⟶ Nb + 5 CsNbO3   -195 ± 12 kcal/mol
CuCl2 + PrCl3: no products of lower energy found

---

SbF3 + Ru: no products of lower energy found

BaCl2 + MnCl2: no products of lower energy found

TmBr3 + PbBr2: no products of lower energy found

RuTe2 + Pt: no products of lower energy found